## Crystal structures (computed, machine-learned potential, ±0.03 eV per atom)

### ZnCrSF5
Space group P1 (No. 1), 16 atoms in the conventional cell
Cell: a = 6.148 Å, b = 6.862 Å, c = 7.130 Å, α = 117.48 °, β = 101.05 °, γ = 95.97 °
Zn ×1 at 0.4585 0.6393 0.8485
Zn ×1 at 0.8903 0.0154 0.4740
Cr ×1 at 0.9618 0.5243 0.4600
Cr ×1 at 0.9655 0.5402 0.9692
S ×1 at 0.6533 0.9442 0.8346
S ×1 at 0.5492 0.8371 0.5238
F ×1 at 0.8951 0.8126 0.1655
F ×1 at 0.0764 0.8297 0.5500
F ×1 at 0.0258 0.2683 0.7695
F ×1 at 0.8191 0.2258 0.3706
F ×1 at 0.6659 0.5710 0.3659
F ×1 at 0.2842 0.6729 0.0541
F ×1 at 0.2470 0.4715 0.5577
F ×1 at 0.6428 0.4310 0.8620
F ×1 at 0.0014 0.4385 0.1775
F ×1 at 0.9317 0.6288 0.7501
Volume 127.7 Å³ per formula unit, formation energy -18.38 eV per formula unit

### CrSbF10
Space group P2_1/c (No. 14), 48 atoms in the conventional cell
Cell: a = 5.453 Å, b = 10.062 Å, c = 11.930 Å, β = 99.44 °
Cr ×4 at 0.6690 0.2446 0.2938
Sb ×2 at 0.0000 0.0000 0.0000
Sb ×2 at 0.0000 0.0000 0.5000
F ×4 at 0.5140 0.3960 0.7513
F ×4 at 0.2756 0.4203 0.9565
F ×4 at 0.2038 0.8461 0.5537
F ×4 at 0.0770 0.0756 0.6435
F ×4 at 0.5775 0.1726 0.6717
F ×4 at 0.2617 0.9380 0.9330
F ×4 at 0.8223 0.6522 0.4521
F ×4 at 0.4657 0.1923 0.8705
F ×4 at 0.8634 0.0887 0.8581
F ×4 at 0.0452 0.7980 0.7294
Volume 161.4 Å³ per formula unit, formation energy -26.80 eV per formula unit

## Crystal structures (±0.03 eV/atom)

SrCrF4
Space group I4/mcm (No. 140), 24 atoms in the conventional cell
Cell: a = 5.646 Å, c = 10.867 Å
Sr ×4 at 0.0000 0.0000 0.7500
Cr ×4 at 0.5000 0.0000 0.0000
F ×16 at 0.1783 0.3217 0.1253
Volume 86.6 Å³ per formula unit, formation energy -3.491 eV/atom

Tl2CrF6
Space group I4/mmm (No. 139), 18 atoms in the conventional cell
Cell: a = 5.849 Å, c = 8.819 Å
Tl ×4 at 0.0000 0.5000 0.7500
Cr ×2 at 0.5000 0.5000 0.5000
F ×8 at 0.7179 0.7179 0.5000
F ×4 at 0.5000 0.5000 0.7106
Volume 150.9 Å³ per formula unit, formation energy -2.267 eV/atom

Cr4Xe5F44
Space group Pbca (No. 61), 212 atoms in the conventional cell
Cell: a = 11.918 Å, b = 15.693 Å, c = 16.112 Å
Cr ×8 at 0.3418 0.6061 0.3661
Cr ×8 at 0.5776 0.6410 0.2279
Xe ×4 at 0.0000 0.5000 0.5000
Xe ×8 at 0.1629 0.4195 0.2288
Xe ×8 at 0.6116 0.6692 0.4577
F ×8 at 0.1291 0.3093 0.2035
F ×8 at 0.1408 0.3759 0.3343
F ×8 at 0.3048 0.3714 0.2297
F ×8 at 0.1775 0.4236 0.1146
F ×8 at 0.0094 0.4273 0.2144
F ×8 at 0.6952 0.6988 0.5479
F ×8 at 0.6658 0.5637 0.4882
F ×8 at 0.5056 0.6606 0.5410
F ×8 at 0.5877 0.7856 0.4584
F ×8 at 0.7488 0.6913 0.4081
F ×8 at 0.9110 0.4556 0.4088
F ×8 at 0.9073 0.6015 0.5008
F ×8 at 0.2541 0.5941 0.4497
F ×8 at 0.4607 0.5575 0.4178
F ×8 at 0.3026 0.5082 0.3171
F ×8 at 0.2254 0.6659 0.3068
F ×8 at 0.3996 0.7054 0.3936
F ×8 at 0.4308 0.6181 0.2644
F ×8 at 0.5851 0.7256 0.2998
F ×8 at 0.5830 0.5395 0.1760
F ×8 at 0.6377 0.5754 0.3164
F ×8 at 0.5251 0.6946 0.1436
Volume 753.4 Å³ per formula unit, formation energy -1.265 eV/atom

Cr2XeF10
Space group P-1 (No. 2), 52 atoms in the conventional cell
Cell: a = 8.408 Å, b = 9.165 Å, c = 10.336 Å, α = 76.53 °, β = 81.24 °, γ = 87.62 °
Cr ×2 at 0.7886 0.0800 0.3753
Cr ×2 at 0.7105 0.2506 0.0258
Cr ×2 at 0.5838 0.3400 0.7092
Cr ×2 at 0.6022 0.7432 0.5603
Xe ×2 at 0.9244 0.4851 0.2758
Xe ×2 at 0.8018 0.8783 0.9327
F ×2 at 0.9177 0.6985 0.2395
F ×2 at 0.9380 0.2399 0.3169
F ×2 at 0.9238 0.9657 0.3053
F ×2 at 0.6313 0.9275 0.4272
F ×2 at 0.6279 0.2194 0.4218
F ×2 at 0.8377 0.0442 0.5334
F ×2 at 0.7124 0.1412 0.2066
F ×2 at 0.8989 0.3303 0.0225
F ×2 at 0.5927 0.3871 0.0770
F ×2 at 0.5634 0.1284 0.0143
F ×2 at 0.8552 0.0913 0.9658
F ×2 at 0.7683 0.6827 0.9036
F ×2 at 0.7155 0.3481 0.8417
F ×2 at 0.4089 0.3447 0.8236
F ×2 at 0.4479 0.3484 0.5749
F ×2 at 0.7522 0.3913 0.5862
F ×2 at 0.6062 0.1502 0.7328
F ×2 at 0.5578 0.5620 0.6826
F ×2 at 0.6086 0.8340 0.6858
F ×2 at 0.8021 0.7007 0.5265
Volume 191.4 Å³ per formula unit, formation energy -2.022 eV/atom

CrXeF6
Space group P2_1/c (No. 14), 32 atoms in the conventional cell
Cell: a = 7.438 Å, b = 7.223 Å, c = 12.366 Å, β = 126.95 °
Cr ×4 at 0.0105 0.4150 0.7577
Xe ×4 at 0.6151 0.3423 0.3852
F ×4 at 0.2682 0.4599 0.9068
F ×4 at 0.8459 0.4563 0.8128
F ×4 at 0.7095 0.1366 0.0848
F ×4 at 0.5164 0.1678 0.7016
F ×4 at 0.9677 0.8376 0.1936
F ×4 at 0.1029 0.1397 0.1597
Volume 132.8 Å³ per formula unit, formation energy -1.740 eV/atom

YCr3F15
Space group P-1 (No. 2), 38 atoms in the conventional cell
Cell: a = 4.578 Å, b = 8.836 Å, c = 13.309 Å, α = 89.30 °, β = 83.87 °, γ = 87.24 °
Y ×2 at 0.3440 0.3310 0.2402
Cr ×1 at 0.0000 0.5000 0.5000
Cr ×2 at 0.0231 0.8329 0.4918
Cr ×1 at 0.0000 0.5000 0.0000
Cr ×2 at 0.0255 0.8335 0.9993
F ×2 at 0.8341 0.3656 0.2681
F ×2 at 0.6391 0.5445 0.2236
F ×2 at 0.5636 0.1306 0.2192
F ×2 at 0.1875 0.3199 0.5566
F ×2 at 0.2416 0.6623 0.5337
F ×2 at 0.2147 0.0036 0.5447
F ×2 at 0.7873 0.5220 0.8890
F ×2 at 0.8701 0.8267 0.8839
F ×2 at 0.7462 0.1712 0.9071
F ×2 at 0.2464 0.4724 0.3813
F ×2 at 0.2703 0.8405 0.3870
F ×2 at 0.1761 0.1769 0.3852
F ×2 at 0.2045 0.3186 0.9453
F ×2 at 0.2557 0.6578 0.9463
F ×2 at 0.2262 0.0143 0.9487
Volume 267.3 Å³ per formula unit, formation energy -2.682 eV/atom